## Relaxed crystal structures (calculated, from a machine-learned potential, ±0.05 eV per atom)

La9B3C6Br5
Space group Pmmn (No. 59), 46 atoms in the conventional cell, origin choice 2
Cell: a = 3.866 Å, b = 33.167 Å, c = 7.840 Å
La ×4 at 0.7500 0.4917 0.1975
La ×4 at 0.7500 0.3660 0.3567
La ×4 at 0.7500 0.4043 0.9181
La ×4 at 0.2500 0.1944 0.0517
La ×2 at 0.7500 0.7500 0.5432
B ×4 at 0.2500 0.4204 0.1412
B ×2 at 0.2500 0.7500 0.7700
C ×4 at 0.7500 0.2932 0.2766
C ×4 at 0.7500 0.5432 0.9672
C ×4 at 0.2500 0.3760 0.1435
Br ×4 at 0.2500 0.9514 0.4278
Br ×4 at 0.2500 0.3483 0.6817
Br ×2 at 0.7500 0.2500 0.7926
Volume 502.6 Å³ per formula unit, formation energy -24.51 eV per formula unit

Ce2B12Br2O27
Space group P2_1 (No. 4), 86 atoms in the conventional cell
Cell: a = 7.768 Å, b = 13.897 Å, c = 9.876 Å, β = 90.05 °
Ce ×2 at 0.5357 0.1702 0.9924
Ce ×2 at 0.0395 0.3324 0.4945
B ×2 at 0.6481 0.1782 0.6276
B ×2 at 0.1552 0.3238 0.1245
B ×2 at 0.6539 0.1785 0.3688
B ×2 at 0.1499 0.3272 0.8654
B ×2 at 0.7666 0.9662 0.0051
B ×2 at 0.2674 0.5384 0.4968
B ×2 at 0.9266 0.2225 0.9995
B ×2 at 0.4292 0.2843 0.4901
B ×2 at 0.3779 0.2381 0.2612
B ×2 at 0.8803 0.2577 0.7607
B ×2 at 0.3820 0.2500 0.7308
B ×2 at 0.8780 0.2641 0.2313
Br ×2 at 0.7050 0.4449 0.0706
Br ×2 at 0.1111 0.0731 0.6440
O ×2 at 0.3033 0.2557 0.1392
O ×2 at 0.8065 0.2384 0.6395
O ×2 at 0.5335 0.1919 0.2544
O ×2 at 0.0318 0.3081 0.7514
O ×2 at 0.0135 0.1329 0.0170
O ×2 at 0.5116 0.3738 0.4629
O ×2 at 0.8042 0.2440 0.1092
O ×2 at 0.3196 0.2815 0.6107
O ×2 at 0.7877 0.9197 0.8849
O ×2 at 0.3125 0.5798 0.3778
O ×2 at 0.4037 0.9990 0.2518
O ×2 at 0.8342 0.4320 0.5472
O ×2 at 0.5324 0.1992 0.7408
O ×2 at 0.0349 0.3091 0.2387
O ×2 at 0.3563 0.0667 0.9601
O ×2 at 0.8282 0.4463 0.4076
O ×2 at 0.8045 0.9247 0.1261
O ×2 at 0.2883 0.5828 0.6182
O ×2 at 0.6986 0.0581 0.0056
O ×2 at 0.1890 0.4489 0.4920
O ×2 at 0.3037 0.2647 0.8517
O ×2 at 0.8046 0.2449 0.3527
O ×2 at 0.0634 0.2961 0.9954
O ×2 at 0.5636 0.2094 0.4973
O ×2 at 0.8150 0.2287 0.8811
O ×2 at 0.3058 0.2631 0.3821
O ×2 at 0.4086 0.9130 0.2386
Volume 533.1 Å³ per formula unit, formation energy -96.61 eV per formula unit

CeB5BrO11
Space group P2_1/c (No. 14), 72 atoms in the conventional cell
Cell: a = 6.518 Å, b = 14.309 Å, c = 12.195 Å, β = 121.51 °
Ce ×4 at 0.9325 0.7869 0.1137
B ×4 at 0.5336 0.7661 0.1653
B ×4 at 0.4262 0.7089 0.3146
B ×4 at 0.8264 0.8384 0.8469
B ×4 at 0.9679 0.0189 0.1420
B ×4 at 0.2586 0.8425 0.9484
Br ×4 at 0.8308 0.6152 0.0079
O ×4 at 0.0554 0.8113 0.9586
O ×4 at 0.4927 0.8132 0.0604
O ×4 at 0.9828 0.9221 0.1603
O ×4 at 0.2420 0.7086 0.3344
O ×4 at 0.7485 0.0593 0.0721
O ×4 at 0.7577 0.7293 0.2389
O ×4 at 0.1764 0.0682 0.1929
O ×4 at 0.6491 0.8275 0.8898
O ×4 at 0.2586 0.9048 0.4315
O ×4 at 0.3649 0.7554 0.2003
O ×4 at 0.3730 0.9053 0.5474
Volume 242.4 Å³ per formula unit, formation energy -43.68 eV per formula unit

Cs3H12B12Br
Space group R-3m (No. 166), 84 atoms in the conventional cell
Cell: a = 10.306 Å, c = 11.651 Å
Cs ×9 at 0.8333 0.1667 0.6667
B ×18 at 0.0574 0.1148 0.8848
B ×18 at 0.7596 0.5191 0.3607
H ×18 at 0.9017 0.8034 0.1961
H ×18 at 0.8253 0.6506 0.3812
Br ×3 at 0.0000 0.0000 0.5000
Volume 357.3 Å³ per formula unit, formation energy -14.85 eV per formula unit
Same arrangement of atoms: Cs3H12B12I, Cs3H12B12Cl